## Reaction energies between solids at 0 K (computed)

2 AlI3 + Nd2Te3 → Al2Te3 + 2 NdI3   -6 ± 9 kcal/mol
2 AgCl + MgTe → Ag2Te + MgCl2   -51 ± 4 kcal/mol
BeS + BaCl2 → BeCl2 + BaS   35 ± 3 kcal/mol
3 BeTe + 2 NdI3 → 3 BeI2 + Nd2Te3   12 ± 10 kcal/mol
2 ScCl3 + Nd2Se3 → Sc2Se3 + 2 NdCl3   -14 ± 9 kcal/mol
3 Ag2Te + Lu2S3 → 3 Ag2S + Lu2Te3   90 ± 10 kcal/mol
3 Li2Se + 2 AlN → 2 Li3N + Al2Se3   250 ± 10 kcal/mol
2 Y2Te3 + 3 HfF4 → 4 YF3 + 3 HfTe2   -84 ± 17 kcal/mol
3 CaSe + 2 AlI3 → 3 CaI2 + Al2Se3   -42 ± 10 kcal/mol
Li2S + MgBr2 → 2 LiBr + MgS   -16 ± 3 kcal/mol


3 CdBr2 + Y2Te3 ⟶ 3 CdTe + 2 YBr3   -2.57 ± 0.4 eV
3 BeF2 + 2 AlBr3 ⟶ 3 BeBr2 + 2 AlF3   0.07 ± 0.12 eV
3 Cs2Te + 2 AlI3 ⟶ 6 CsI + Al2Te3   -7.18 ± 0.5 eV
6 AgI + La2Te3 ⟶ 3 Ag2Te + 2 LaI3   -1.96 ± 0.5 eV
SrBr2 + BaCl2 ⟶ SrCl2 + BaBr2   -0.10 ± 0.04 eV
6 KBr + Mg3N2 ⟶ 2 K3N + 3 MgBr2   16.53 ± 0.6 eV
3 BaTe + 2 AlF3 ⟶ 3 BaF2 + Al2Te3   3.44 ± 0.4 eV
2 Li3N + 3 Na2O ⟶ 3 Li2O + 2 Na3N   -0.70 ± 0.6 eV
Na2O + SrI2 ⟶ 2 NaI + SrO   -1.98 ± 0.1 eV
3 BaO + 2 LaCl3 ⟶ 3 BaCl2 + La2O3   -5.99 ± 0.2 eV


CaSe + BaI2 = CaI2 + BaSe
Formation energies (kcal/mol): CaSe −106.7; BaI2 −145.8; CaI2 −128.4; BaSe −110.4.
ΔE = 1×(−128.4) + 1×(−110.4) − 1×(−106.7) − 1×(−145.8) ≈ 14 ± 3 kcal/mol

K3N + LuCl3 = 3 KCl + LuN
Formation energies (kcal/mol): K3N 44.4; LuCl3 −227.8; KCl −104.4; LuN −92.4.
ΔE = 3×(−104.4) + 1×(−92.4) − 1×(44.4) − 1×(−227.8) ≈ −222 ± 6 kcal/mol

2 Ga2O3 + 3 ZrSe2 = 2 Ga2Se3 + 3 ZrO2
Formation energies (kcal/mol): Ga2O3 −262.6; ZrSe2 −105.2; Ga2Se3 −85.6; ZrO2 −262.9.
ΔE = 2×(−85.6) + 3×(−262.9) − 2×(−262.6) − 3×(−105.2) ≈ −119 ± 13 kcal/mol

3 BaS + 2 GdBr3 = 3 BaBr2 + Gd2S3
Formation energies (kcal/mol): BaS −113.1; GdBr3 −193.8; BaBr2 −178.6; Gd2S3 −276.1.
ΔE = 3×(−178.6) + 1×(−276.1) − 3×(−113.1) − 2×(−193.8) ≈ −85 ± 7 kcal/mol

2 Rb2S + ZrTe2 = 2 Rb2Te + ZrS2
Formation energies (kcal/mol): Rb2S −84; ZrTe2 −71; Rb2Te −81; ZrS2 −121.
ΔE = 2×(−81) + 1×(−121) − 2×(−84) − 1×(−71) = −44 ± 6 kcal/mol

ZnBr2 + CdS = ZnS + CdBr2
Formation energies (kcal/mol): ZnBr2 −76.6; CdS −36.9; ZnS −48.3; CdBr2 −73.0.
ΔE = 1×(−48.3) + 1×(−73.0) − 1×(−76.6) − 1×(−36.9) ≈ −8 ± 3 kcal/mol

BeI2 + CdF2 = BeF2 + CdI2
Formation energies (kcal/mol): BeI2 −50.2; CdF2 −168.6; BeF2 −247.4; CdI2 −49.1.
ΔE = 1×(−247.4) + 1×(−49.1) − 1×(−50.2) − 1×(−168.6) ≈ −78 ± 1 kcal/mol

Rb2Te + BaCl2 = 2 RbCl + BaTe
Formation energies (kcal/mol): Rb2Te −81; BaCl2 −207; RbCl −104; BaTe −97.
ΔE = 2×(−104) + 1×(−97) − 1×(−81) − 1×(−207) = −17 ± 4 kcal/mol

CaS + BaBr2 = CaBr2 + BaS
Formation energies (kcal/mol): CaS −114; BaBr2 −179; CaBr2 −161; BaS −113.
ΔE = 1×(−161) + 1×(−113) − 1×(−114) − 1×(−179) = 19 ± 3 kcal/mol

3 Li2O + 2 GaI3 = 6 LiI + Ga2O3
Formation energies (kcal/mol): Li2O −143.6; GaI3 −53.7; LiI −65.0; Ga2O3 −262.6.
ΔE = 6×(−65.0) + 1×(−262.6) − 3×(−143.6) − 2×(−53.7) ≈ −114 ± 7 kcal/mol


4 Na3N + 3 ZrTe2 = 6 Na2Te + Zr3N4
Formation energies (kJ/mol): Na3N 78.9; ZrTe2 -297.1; Na2Te -321.5; Zr3N4 -1137.0.
ΔE = 6×(-321.5) + 1×(-1137.0) − 4×(78.9) − 3×(-297.1) ≈ -2490 ± 80 kJ/mol

2 Al2Te3 + 3 HfI4 = 4 AlI3 + 3 HfTe2
Formation energies (kJ/mol): Al2Te3 -272.8; HfI4 -496.3; AlI3 -302.9; HfTe2 -286.6.
ΔE = 4×(-302.9) + 3×(-286.6) − 2×(-272.8) − 3×(-496.3) ≈ -37 ± 70 kJ/mol